## QMo6Se8, Q = Ti, V, Cr and Mn, space group R-3 (No. 148) (computed, ±0.7 kcal/mol per atom)

TiMo6Se8: a 9.318 Å; c 11.386 Å; volume per formula unit 285.4 Å³; formation energy from the elements -215 kcal/mol. VMo6Se8: a 9.352 Å; c 11.352 Å; volume per formula unit 286.6 Å³; formation energy from the elements -190 kcal/mol. CrMo6Se8: a 9.490 Å; c 11.229 Å; volume per formula unit 291.9 Å³; formation energy from the elements -187 kcal/mol. MnMo6Se8: a 9.523 Å; c 11.290 Å; volume per formula unit 295.6 Å³; formation energy from the elements -209 kcal/mol.

* * *

## XN, X = La, Nd, Sm, Eu, Tb, Ho, Er and Tm, space group Fm-3m (No. 225) (±0.05 eV per atom)

compound  a (Å)  volume per formula unit (Å³)  energy of formation (eV per formula unit)
LaN       5.285  36.9                          -2.81
NdN       5.095  33.1                          -3.16
SmN       5.012  31.5                          -3.31
EuN       4.992  31.1                          -2.46
TbN       4.907  29.5                          -3.66
HoN       4.842  28.4                          -3.83
ErN       4.815  27.9                          -3.91
TmN       4.785  27.4                          -3.93

* * *

## ZN, Z = Hf, Ta, W and Pt, space group Fm-3m (No. 225) (±0.05 eV/atom)

| compound | a (Å) | Z–N distance (Å) | formation energy (eV/atom) |
| --- | --- | --- | --- |
| HfN | 4.516 | 2.26 | -1.848 |
| TaN | 4.385 | 2.19 | -0.927 |
| WN | 4.324 | 2.16 | 0.328 |
| PtN | 4.428 | 2.21 | 1.472 |

* * *

## XN, X = Y, Zr, Pd, Ag and Cd, space group P6_3/mmc (No. 194) (±1.2 kcal/mol per atom)

{"compound": "YN", "a (Å)": "3.391", "c (Å)": "5.954", "volume per formula unit (Å³)": "29.6", "X–N distance (Å)": "2.46", "energy of formation (kcal/mol)": "−72"}
{"compound": "ZrN", "a (Å)": "3.174", "c (Å)": "5.658", "volume per formula unit (Å³)": "24.7", "X–N distance (Å)": "2.32", "energy of formation (kcal/mol)": "−69"}
{"compound": "PdN", "a (Å)": "3.001", "c (Å)": "5.377", "volume per formula unit (Å³)": "21.0", "X–N distance (Å)": "2.19", "energy of formation (kcal/mol)": "52"}
{"compound": "AgN", "a (Å)": "3.151", "c (Å)": "5.575", "volume per formula unit (Å³)": "24.0", "X–N distance (Å)": "2.29", "energy of formation (kcal/mol)": "82"}
{"compound": "CdN", "a (Å)": "3.256", "c (Å)": "5.812", "volume per formula unit (Å³)": "26.7", "X–N distance (Å)": "2.38", "energy of formation (kcal/mol)": "52"}